## Mixtures of solids and their lowest-energy products at 0 K (computed, machine-learned potential)

OsSe2 + Sm2Se3: no products of lower energy found
AgCl + CsCl → CsAgCl2   −8 ± 3 kJ/mol
2 CrTe3 + 3 Zr → 2 Cr + 3 ZrTe2   −713 ± 40 kJ/mol
CdCl2 + Mg → Cd + MgCl2   −249 ± 8 kJ/mol